Crystal structures (calculated, machine-learned potential, ±3 kJ/mol per atom)

### KZn3Mn2Si12O30
Space group Cc (No. 9), 192 atoms in the conventional cell
Cell: a = 17.653 Å, b = 10.086 Å, c = 14.254 Å, β = 90.56 °
K ×4 at 0.0021 0.0043 0.7494; neighbours 12 O at 2.92–3.19 Å
Mn ×4 at 0.1669 0.5021 0.7495; neighbours 6 O at 2.12–2.18 Å
Mn ×4 at 0.3339 0.0032 0.7496; neighbours 6 O at 1.94–2.12 Å
Zn ×4 at 0.2514 0.2481 0.2495; neighbours 4 O at 1.91–1.99 Å
Zn ×4 at 0.2489 0.7506 0.2505; neighbours 4 O at 1.91–2.01 Å
Zn ×4 at 0.4990 0.0029 0.2484; neighbours 4 O at 1.92–2.00 Å
Si ×4 at 0.3258 0.5596 0.6090; neighbours 4 O at 1.58–1.63 Å
Si ×4 at 0.0560 0.2964 0.8909; neighbours 4 O at 1.58–1.63 Å
Si ×4 at 0.1760 0.0611 0.1114; neighbours 4 O at 1.61–1.63 Å
Si ×4 at 0.1185 0.7672 0.1087; neighbours 4 O at 1.58–1.63 Å
Si ×4 at 0.4438 0.7912 0.6077; neighbours 4 O at 1.60–1.63 Å
Si ×4 at 0.4429 0.2096 0.8864; neighbours 4 O at 1.61–1.62 Å
Si ×4 at 0.1179 0.7691 0.8882; neighbours 4 O at 1.58–1.63 Å
Si ×4 at 0.1739 0.0648 0.8907; neighbours 4 O at 1.59–1.62 Å
Si ×4 at 0.3264 0.5566 0.3881; neighbours 4 O at 1.58–1.64 Å
Si ×4 at 0.3812 0.7382 0.1104; neighbours 4 O at 1.61 Å
Si ×4 at 0.3811 0.7420 0.8904; neighbours 4 O at 1.61 Å
Si ×4 at 0.0566 0.2921 0.1118; neighbours 4 O at 1.58–1.64 Å
O ×4 at 0.3680 0.2297 0.5005; neighbours 2 Si at 1.61 Å
O ×4 at 0.3966 0.6582 0.6344; neighbours 2 Si at 1.63 Å, 1 K at 2.92 Å
O ×4 at 0.4360 0.1790 0.9968; neighbours 2 Si at 1.61 Å
O ×4 at 0.0744 0.5751 0.3318; neighbours 1 Si at 1.58 Å, 1 Zn at 1.92 Å, 1 Mn at 2.17 Å
O ×4 at 0.2510 0.9159 0.6744; neighbours 1 Si at 1.61 Å, 1 Zn at 1.97 Å, 1 Mn at 2.01 Å
O ×4 at 0.2542 0.6009 0.6683; neighbours 1 Si at 1.58 Å, 1 Zn at 1.91 Å, 1 Mn at 2.18 Å
O ×4 at 0.3558 0.5922 0.8632; neighbours 2 Si at 1.62 Å, 1 K at 3.19 Å
O ×4 at 0.3318 0.8415 0.8252; neighbours 1 Si at 1.62 Å, 1 Mn at 1.95 Å, 1 Zn at 1.99 Å
O ×4 at 0.4699 0.2520 0.3653; neighbours 2 Si at 1.61–1.63 Å, 1 K at 3.02 Å
O ×4 at 0.4708 0.7411 0.1358; neighbours 2 Si at 1.62–1.64 Å, 1 K at 3.01 Å
O ×4 at 0.1936 0.9286 0.5013; neighbours 2 Si at 1.61 Å
O ×4 at 0.3104 0.5660 0.4982; neighbours 2 Si at 1.60 Å
O ×4 at 0.0297 0.2563 0.3588; neighbours 2 Si at 1.62 Å, 1 K at 3.09 Å
O ×4 at 0.0626 0.6800 0.5017; neighbours 2 Si at 1.60 Å
O ×4 at 0.3549 0.5888 0.1359; neighbours 2 Si at 1.62 Å, 1 K at 3.19 Å
O ×4 at 0.2472 0.9072 0.3295; neighbours 1 Si at 1.59 Å, 1 Zn at 1.94 Å, 1 Mn at 2.12 Å
O ×4 at 0.1734 0.3238 0.6690; neighbours 1 Si at 1.58 Å, 1 Zn at 1.91 Å, 1 Mn at 2.14 Å
O ×4 at 0.1092 0.1724 0.8624; neighbours 2 Si at 1.62 Å, 1 K at 3.00 Å
O ×4 at 0.1743 0.3183 0.3287; neighbours 1 Si at 1.58 Å, 1 Zn at 1.91 Å, 1 Mn at 2.14 Å
O ×4 at 0.1284 0.7435 0.9985; neighbours 2 Si at 1.60 Å
O ×4 at 0.3962 0.6562 0.3610; neighbours 2 Si at 1.62–1.64 Å, 1 K at 2.95 Å
O ×4 at 0.2543 0.4049 0.8275; neighbours 1 Si at 1.58 Å, 1 Zn at 1.92 Å, 1 Mn at 2.13 Å
O ×4 at 0.1359 0.0785 0.6348; neighbours 2 Si at 1.61–1.63 Å, 1 K at 2.98 Å
O ×4 at 0.0303 0.2524 0.6358; neighbours 2 Si at 1.62 Å, 1 K at 3.02 Å
O ×4 at 0.1330 0.0749 0.3656; neighbours 2 Si at 1.62 Å, 1 K at 2.94 Å
O ×4 at 0.0740 0.4208 0.1712; neighbours 1 Si at 1.58 Å, 1 Zn at 1.92 Å, 1 Mn at 2.12 Å
O ×4 at 0.1128 0.8293 0.6407; neighbours 2 Si at 1.63 Å, 1 K at 3.06 Å
O ×4 at 0.3311 0.8363 0.1751; neighbours 1 Si at 1.62 Å, 1 Mn at 1.94 Å, 1 Zn at 2.01 Å
O ×4 at 0.4176 0.0833 0.8238; neighbours 1 Si at 1.62 Å, 1 Mn at 1.98 Å, 1 Zn at 2.00 Å
O ×4 at 0.4207 0.0833 0.1692; neighbours 1 Si at 1.60 Å, 1 Zn at 1.95 Å, 1 Mn at 2.11 Å
Volume 634.4 Å³ per formula unit, formation energy -13384 kJ/mol

---

### Ho9B5S21
Space group R3 (No. 146), 210 atoms in the conventional cell
Cell: a = 16.418 Å, c = 17.164 Å
Ho ×9 at 0.7927 0.8189 0.7377; neighbours 8 S at 2.68–3.70 Å
Ho ×9 at 0.8039 0.8426 0.3873; neighbours 8 S at 2.65–3.22 Å
Ho ×9 at 0.4564 0.1581 0.3833; neighbours 8 S at 2.65–3.10 Å
Ho ×9 at 0.5268 0.8287 0.5553; neighbours 8 S at 2.65–3.24 Å
Ho ×9 at 0.2092 0.1764 0.5496; neighbours 8 S at 2.67–3.11 Å
Ho ×9 at 0.2124 0.1741 0.2363; neighbours 8 S at 2.69–3.66 Å
B ×9 at 0.9997 0.6590 0.4180; neighbours 4 S at 1.93–1.96 Å
B ×9 at 0.3266 0.0045 0.5847; neighbours 4 S at 1.93–1.95 Å
B ×3 at 0.0000 0.0000 0.0301; neighbours 3 S at 1.83 Å
B ×3 at 0.0000 0.0000 0.7107; neighbours 3 S at 1.83 Å
B ×3 at 0.0000 0.0000 0.2106; neighbours 3 S at 1.83 Å
B ×3 at 0.0000 0.0000 0.5294; neighbours 3 S at 1.83 Å
S ×9 at 0.0109 0.6738 0.6391; neighbours 1 B at 1.93 Å, 3 Ho at 2.77–2.85 Å
S ×9 at 0.3247 0.0058 0.4725; neighbours 1 B at 1.93 Å, 3 Ho at 2.76–2.86 Å
S ×9 at 0.9718 0.8520 0.3820; neighbours 4 Ho at 2.65–3.04 Å
S ×9 at 0.6468 0.2138 0.3725; neighbours 1 B at 1.83 Å, 4 Ho at 2.79–3.66 Å
S ×9 at 0.9843 0.8816 0.7120; neighbours 1 B at 1.83 Å, 4 Ho at 2.81–3.24 Å
S ×9 at 0.3561 0.8117 0.5499; neighbours 4 Ho at 2.65–3.03 Å
S ×9 at 0.0190 0.1193 0.5382; neighbours 1 B at 1.83 Å, 4 Ho at 2.78–3.70 Å
S ×9 at 0.0218 0.1207 0.2117; neighbours 1 B at 1.83 Å, 4 Ho at 2.83–3.22 Å
S ×9 at 0.1013 0.7782 0.4595; neighbours 1 B at 1.96 Å, 3 Ho at 2.70–2.94 Å
S ×9 at 0.7552 0.1193 0.4624; neighbours 1 B at 1.95 Å, 3 Ho at 2.67–2.88 Å
S ×9 at 0.4379 0.4566 0.4636; neighbours 1 B at 1.93 Å, 3 Ho at 2.71–2.85 Å
S ×9 at 0.2287 0.8873 0.6294; neighbours 1 B at 1.95 Å, 3 Ho at 2.68–3.04 Å
S ×9 at 0.8953 0.2065 0.6294; neighbours 1 B at 1.94 Å, 3 Ho at 2.76–2.84 Å
S ×9 at 0.9149 0.2202 0.2935; neighbours 1 B at 1.95 Å, 3 Ho at 2.65–2.77 Å
Volume 667.8 Å³ per formula unit, formation energy -5824 kJ/mol